Crystal structures (calculated, ±5 kJ/mol per atom)

CeSe2
Space group P1 (No. 1), 36 atoms in the conventional cell
Cell: a = 4.010 Å, b = 19.417 Å, c = 19.693 Å, α = 117.67 °, β = 95.54 °, γ = 95.87 °
Ce ×1 at 0.3565 0.1718 0.6955
Ce ×1 at 0.6292 0.4902 0.8168
Ce ×1 at 0.8574 0.3011 0.4937
Ce ×1 at 0.4697 0.8229 0.2779
Ce ×1 at 0.8067 0.4477 0.1762
Ce ×1 at 0.1239 0.7096 0.5796
Ce ×1 at 0.2460 0.9286 0.5680
Ce ×1 at 0.9075 0.4511 0.3834
Ce ×1 at 0.2705 0.6179 0.0525
Ce ×1 at 0.7234 0.0596 0.4004
Ce ×1 at 0.5761 0.5787 0.6724
Ce ×1 at 0.6017 0.3614 0.9417
Se ×1 at 0.1300 0.6032 0.3450
Se ×1 at 0.9493 0.8037 0.3863
Se ×1 at 0.4115 0.5870 0.2387
Se ×1 at 0.4324 0.3885 0.6268
Se ×1 at 0.7456 0.1870 0.5833
Se ×1 at 0.2042 0.3397 0.7088
Se ×1 at 0.3714 0.3662 0.4293
Se ×1 at 0.8313 0.0445 0.6726
Se ×1 at 0.7433 0.6402 0.9644
Se ×1 at 0.6850 0.7321 0.6943
Se ×1 at 0.0906 0.9473 0.2934
Se ×1 at 0.1642 0.3525 0.0478
Se ×1 at 0.3295 0.3981 0.2570
Se ×1 at 0.6760 0.8167 0.5656
Se ×1 at 0.8712 0.7284 0.1629
Se ×1 at 0.1393 0.5792 0.7812
Se ×1 at 0.2617 0.1755 0.4082
Se ×1 at 0.9699 0.2569 0.8186
Se ×1 at 0.4956 0.5906 0.4427
Se ×1 at 0.7269 0.9259 0.4493
Se ×1 at 0.7334 0.5261 0.0783
Se ×1 at 0.9959 0.5431 0.5560
Se ×1 at 0.3301 0.0645 0.5191
Se ×1 at 0.1433 0.4625 0.9123
Volume 111.1 Å³ per formula unit, formation energy -502 kJ/mol

RbMg6Zr
Space group P-6m2 (No. 187), 8 atoms in the conventional cell
Cell: a = 6.733 Å, c = 5.235 Å
Rb ×1 at 0.0000 0.0000 0.5000
Mg ×3 at 0.3570 0.1785 0.0000
Mg ×3 at 0.0189 0.5095 0.5000
Zr ×1 at 0.3333 0.6667 0.0000
Volume 205.5 Å³ per formula unit, formation energy 188 kJ/mol

V3Co
Space group Pm-3n (No. 223), 8 atoms in the conventional cell
Cell: a = 4.659 Å
V ×6 at 0.5000 0.2500 0.0000
Co ×2 at 0.5000 0.5000 0.5000
Volume 50.6 Å³ per formula unit, formation energy -65 kJ/mol

Li4Ni2Fe3Sn3O16
Space group P1 (No. 1), 28 atoms in the conventional cell
Cell: a = 5.945 Å, b = 5.960 Å, c = 9.522 Å, α = 90.04 °, β = 90.54 °, γ = 119.65 °
Li ×1 at 0.3484 0.6731 0.1155
Li ×1 at 0.9527 0.9808 0.0053
Li ×1 at 0.9737 0.9895 0.4974
Li ×1 at 0.6832 0.3368 0.6067
Fe ×1 at 0.6654 0.8322 0.7789
Fe ×1 at 0.8352 0.6625 0.2835
Fe ×1 at 0.8318 0.1703 0.2866
Ni ×1 at 0.3293 0.6669 0.5062
Ni ×1 at 0.6668 0.3305 0.0118
Sn ×1 at 0.1716 0.8316 0.7896
Sn ×1 at 0.1735 0.3393 0.7878
Sn ×1 at 0.3399 0.1716 0.2866
O ×1 at 0.1410 0.8272 0.3948
O ×1 at 0.0405 0.5207 0.6583
O ×1 at 0.3307 0.6636 0.9085
O ×1 at 0.0132 0.0059 0.6779
O ×1 at 0.9913 0.0141 0.1860
O ×1 at 0.1434 0.3159 0.3985
O ×1 at 0.5004 0.9633 0.6645
O ×1 at 0.5035 0.5366 0.6638
O ×1 at 0.3119 0.1553 0.9117
O ×1 at 0.6777 0.8461 0.3843
O ×1 at 0.5423 0.4995 0.1663
O ×1 at 0.5379 0.0417 0.1653
O ×1 at 0.6783 0.3228 0.3994
O ×1 at 0.8202 0.6786 0.8928
O ×1 at 0.9633 0.4743 0.1742
O ×1 at 0.8190 0.1426 0.8898
Volume 293.2 Å³ per formula unit, formation energy -4552 kJ/mol

SiO2
Space group Pmmn (No. 59), 96 atoms in the conventional cell, origin choice 2
Cell: a = 13.614 Å, b = 22.021 Å, c = 6.955 Å
Si ×8 at 0.6382 0.5884 0.0625
Si ×8 at 0.6354 0.6799 0.3949
Si ×8 at 0.6390 0.4896 0.3829
Si ×8 at 0.5469 0.5842 0.6567
O ×8 at 0.6146 0.6472 0.1920
O ×8 at 0.6225 0.5278 0.1880
O ×8 at 0.5647 0.5874 0.8839
O ×4 at 0.7500 0.5915 0.9865
O ×8 at 0.5707 0.6490 0.5612
O ×4 at 0.7500 0.6727 0.4497
O ×4 at 0.6062 0.7500 0.3775
O ×4 at 0.7500 0.4655 0.3959
O ×8 at 0.6172 0.5327 0.5653
O ×8 at 0.5663 0.4323 0.3836
Volume 65.2 Å³ per formula unit, formation energy -911 kJ/mol

Na3CeF7
Space group Cm (No. 8), 22 atoms in the conventional cell
Cell: a = 7.874 Å, b = 7.691 Å, c = 6.609 Å, β = 126.22 °
Na ×4 at 0.5041 0.2717 0.5194
Na ×2 at 0.4946 0.0000 0.9588
Ce ×2 at 0.9582 0.0000 0.9768
F ×2 at 0.1597 0.0000 0.8459
F ×4 at 0.3650 0.2625 0.7492
F ×4 at 0.1529 0.7979 0.2440
F ×2 at 0.6088 0.0000 0.7127
F ×2 at 0.3597 0.5000 0.2307
Volume 161.4 Å³ per formula unit, formation energy -3657 kJ/mol

---

Crystal structures (±6 kJ/mol per atom)

### K3U
Space group Pm-3m (No. 221), 4 atoms in the conventional cell
Cell: a = 6.127 Å
K ×3 at 0.5000 0.0000 0.5000; neighbours 8 K at 4.33 Å, 4 U at 4.33 Å
U ×1 at 0.0000 0.0000 0.0000; neighbours 12 K at 4.33 Å
Volume 230.0 Å³ per formula unit, formation energy 364 kJ/mol

### CsNa5Fe2O6
Space group Fdd2 (No. 43), 224 atoms in the conventional cell
Cell: a = 12.859 Å, b = 12.950 Å, c = 19.938 Å
Cs ×16 at 0.6025 0.3610 0.8763; neighbours 11 O at 2.97–3.95 Å
Na ×8 at 0.7500 0.7500 0.9864; neighbours 5 O at 2.30–2.58 Å
Na ×8 at 0.5000 0.0000 0.7567; neighbours 5 O at 2.29–2.71 Å
Na ×16 at 0.7558 0.9893 0.9872; neighbours 5 O at 2.30–2.55 Å
Na ×16 at 0.7393 0.5071 0.7549; neighbours 4 O at 2.30–2.47 Å
Na ×8 at 0.7500 0.2500 0.7550; neighbours 4 O at 2.33 Å
Na ×8 at 0.5000 0.0000 0.9953; neighbours 6 O at 2.36–2.73 Å
Na ×16 at 0.8523 0.8934 0.5900; neighbours 5 O at 2.37–2.86 Å
Fe ×16 at 0.0807 0.8777 0.6215; neighbours 4 O at 1.83–1.91 Å
Fe ×16 at 0.8725 0.6689 0.6303; neighbours 4 O at 1.84–1.91 Å
O ×8 at 0.0000 0.0000 0.6158; neighbours 2 Fe at 1.90 Å, 4 Na at 2.40 Å
O ×8 at 0.7500 0.7500 0.6267; neighbours 2 Fe at 1.89 Å, 4 Na at 2.36–2.39 Å
O ×16 at 0.9796 0.7696 0.6204; neighbours 2 Fe at 1.91 Å, 3 Na at 2.34–2.37 Å, 1 Cs at 2.98 Å
O ×16 at 0.6376 0.9108 0.5543; neighbours 1 Fe at 1.84 Å, 4 Na at 2.31–2.86 Å, 3 Cs at 2.97–3.95 Å
O ×16 at 0.8515 0.1238 0.7031; neighbours 1 Fe at 1.85 Å, 4 Na at 2.30–2.58 Å, 3 Cs at 3.04–3.76 Å
O ×16 at 0.9027 0.8780 0.7922; neighbours 1 Fe at 1.83 Å, 4 Na at 2.30–2.73 Å, 2 Cs at 3.08–3.77 Å
O ×16 at 0.3717 0.8630 0.9667; neighbours 1 Fe at 1.87 Å, 5 Na at 2.29–2.55 Å, 2 Cs at 3.43–3.90 Å
Volume 207.5 Å³ per formula unit, formation energy -2308 kJ/mol

### Mo3WTe4Se2S2
Space group P3m1 (No. 156), 12 atoms in the conventional cell
Cell: a = 3.355 Å, c = 36.030 Å
Te ×1 at 0.0000 0.0000 0.7127; neighbours 3 Mo at 2.69 Å
Te ×1 at 0.3333 0.6667 0.4105; neighbours 3 W at 2.69 Å
Te ×1 at 0.3333 0.6667 0.5144; neighbours 3 W at 2.69 Å
Te ×1 at 0.0000 0.0000 0.6093; neighbours 3 Mo at 2.69 Å
Mo ×1 at 0.0000 0.0000 0.1042; neighbours 6 S at 2.45 Å
Mo ×1 at 0.3333 0.6667 0.2752; neighbours 6 Se at 2.54 Å
Mo ×1 at 0.3333 0.6667 0.6611; neighbours 6 Te at 2.69 Å, 6 Mo at 3.36 Å
W ×1 at 0.0000 0.0000 0.4625; neighbours 6 Te at 2.69 Å, 6 W at 3.36 Å
Se ×1 at 0.0000 0.0000 0.3206; neighbours 3 Mo at 2.54 Å
Se ×1 at 0.0000 0.0000 0.2296; neighbours 3 Mo at 2.54 Å
S ×1 at 0.3333 0.6667 0.0625; neighbours 3 Mo at 2.45 Å
S ×1 at 0.3333 0.6667 0.1459; neighbours 3 Mo at 2.45 Å
Volume 351.2 Å³ per formula unit, formation energy -542 kJ/mol

### CeSe2
Space group P1 (No. 1), 102 atoms in the conventional cell
Cell: a = 14.764 Å, b = 16.026 Å, c = 16.939 Å, α = 72.63 °, β = 64.74 °, γ = 63.41 °
Ce: neighbours 6 to 8 Se at 2.80–3.99 Å
Se: neighbours 0 to 2 Se at 2.38–2.78 Å, 2 to 6 Ce at 2.80–3.99 Å
Volume 94.5 Å³ per formula unit, formation energy -487 kJ/mol